## Crystal structures (calculated, machine-learned potential, ±1.2 kcal/mol per atom)

Tl3In3SnSe8
Space group P1 (No. 1), 15 atoms in the conventional cell
Cell: a = 6.521 Å, b = 6.554 Å, c = 11.096 Å, α = 89.77 °, β = 89.83 °, γ = 62.86 °
Tl ×1; neighbours 8 Se at 3.10–3.65 Å
Tl ×1; neighbours 5 Se at 2.59–3.81 Å
Tl ×1; neighbours 5 Se at 2.56–3.81 Å
In ×1; neighbours 4 Se at 2.54–2.64 Å
In ×1; neighbours 4 Se at 2.53–2.67 Å
In ×1; neighbours 4 Se at 3.13–3.24 Å
Sn ×1; neighbours 6 Se at 2.84–3.35 Å
Se ×1; neighbours 2 In at 2.63–3.13 Å, 3 Tl at 2.68–3.65 Å
Se ×1; neighbours 1 In at 2.58 Å, 2 Tl at 2.72–3.81 Å, 1 Sn at 2.84 Å
Se ×1; neighbours 2 In at 2.53–3.17 Å, 2 Tl at 2.68–3.60 Å, 1 Sn at 3.31 Å
Se ×1; neighbours 2 Tl at 2.56–3.10 Å, 1 In at 2.64 Å, 1 Sn at 3.35 Å
Se ×1; neighbours 2 In at 2.64–3.13 Å, 3 Tl at 2.66–3.55 Å
Se ×1; neighbours 1 In at 2.57 Å, 2 Tl at 2.71–3.81 Å, 1 Sn at 2.84 Å
Se ×1; neighbours 2 Tl at 2.59–3.24 Å, 1 In at 2.67 Å, 1 Sn at 2.96 Å
Se ×1; neighbours 2 In at 2.54–3.24 Å, 2 Tl at 2.69–3.54 Å, 1 Sn at 3.19 Å
Volume 422.0 Å³ per formula unit, formation energy -137 kcal/mol

---

MgGdAg2
Space group Fm-3m (No. 225), 16 atoms in the conventional cell
Cell: a = 6.975 Å
Gd ×4; neighbours 8 Ag at 3.02 Å, 6 Mg at 3.49 Å
Mg ×4; neighbours 8 Ag at 3.02 Å, 6 Gd at 3.49 Å
Ag ×8; neighbours 4 Mg at 3.02 Å, 4 Gd at 3.02 Å, 6 Ag at 3.49 Å
Volume 84.8 Å³ per formula unit, formation energy -23 kcal/mol

---

Lu3Cu4Sn4
Space group C2/m (No. 12), 22 atoms in the conventional cell
Cell: a = 15.784 Å, b = 4.342 Å, c = 6.837 Å, β = 114.41 °
Lu ×4; neighbours 6 Cu at 2.99–3.32 Å, 8 Sn at 3.09–3.87 Å, 5 Lu at 3.73–4.34 Å
Lu ×2; neighbours 6 Sn at 2.98–3.13 Å, 8 Cu at 3.33–3.74 Å, 6 Lu at 3.75–4.34 Å
Cu ×4; neighbours 4 Sn at 2.59–2.67 Å, 3 Cu at 2.62–2.92 Å, 5 Lu at 2.99–3.74 Å
Cu ×4; neighbours 4 Sn at 2.56–2.71 Å, 1 Cu at 2.62 Å, 5 Lu at 3.04–3.33 Å
Sn ×4; neighbours 6 Cu at 2.59–2.71 Å, 5 Lu at 3.09–3.87 Å
Sn ×4; neighbours 2 Cu at 2.56–2.59 Å, 1 Sn at 2.80 Å, 6 Lu at 2.98–3.22 Å
Volume 213.3 Å³ per formula unit, formation energy -143 kcal/mol

---

Rb3In
Space group Fm-3m (No. 225), 16 atoms in the conventional cell
Cell: a = 9.472 Å
Rb ×8; neighbours 4 In at 4.10 Å, 10 Rb at 4.10–4.74 Å
Rb ×4; neighbours 8 Rb at 4.10 Å
In ×4; neighbours 8 Rb at 4.10 Å
Volume 212.4 Å³ per formula unit, formation energy 10 kcal/mol